Relaxed crystal structures (calculated, ±0.07 eV per atom)

Hf2CuSb3
Space group P-4m2 (No. 115), 6 atoms in the conventional cell
Cell: a = 3.873 Å, c = 8.473 Å
Hf ×2 at 0.5000 0.0000 0.7370; neighbours 7 Sb at 2.91–3.04 Å, 2 Cu at 2.95 Å, 4 Hf at 3.87 Å
Cu ×1 at 0.5000 0.5000 0.0000; neighbours 4 Sb at 2.74 Å, 4 Hf at 2.95 Å
Sb ×1 at 0.0000 0.0000 0.0000; neighbours 4 Cu at 2.74 Å, 4 Hf at 2.95 Å
Sb ×2 at 0.5000 0.0000 0.3778; neighbours 5 Hf at 2.91–3.04 Å
Volume 127.1 Å³ per formula unit, formation energy -3.00 eV per formula unit
Same arrangement of atoms: Hf2GaSb3

Li6Zn3P4S16
Space group P2 (No. 3), 116 atoms in the conventional cell
Cell: a = 11.447 Å, b = 9.024 Å, c = 22.902 Å, β = 90.66 °
Li: neighbours 4 to 5 S at 2.34–2.83 Å
Zn: neighbours 4 S at 2.32–2.39 Å
P: neighbours 4 S at 2.00–2.08 Å
S: neighbours 1 P at 2.00–2.08 Å, 1 to 3 Li at 2.34–2.83 Å, 0 to 1 Zn at 2.32–2.39 Å
Volume 591.4 Å³ per formula unit, formation energy -25.83 eV per formula unit

NaMg14CO16
Space group Cm (No. 8), 64 atoms in the conventional cell
Cell: a = 12.034 Å, b = 11.934 Å, c = 4.186 Å, β = 90.62 °
Na ×2 at 0.5035 0.5000 0.9992; neighbours 6 O at 2.09–2.29 Å
Mg ×4 at 0.7537 0.7440 0.9986; neighbours 6 O at 1.94–2.55 Å
Mg ×4 at 0.3767 0.3770 0.4984; neighbours 6 O at 2.07–2.17 Å
Mg ×4 at 0.1207 0.1242 0.5001; neighbours 6 O at 2.09–2.17 Å
Mg ×4 at 0.1269 0.6272 0.4877; neighbours 6 O at 2.00–2.15 Å
Mg ×4 at 0.8727 0.3745 0.5066; neighbours 6 O at 2.08–2.30 Å
Mg ×4 at 0.9909 0.7509 0.9996; neighbours 6 O at 2.06–2.34 Å
Mg ×2 at 0.7563 0.5000 0.0035; neighbours 6 O at 2.06–2.29 Å
Mg ×2 at 0.2648 0.5000 0.9971; neighbours 6 O at 1.98–2.18 Å
C ×2 at 0.0498 0.5000 0.9211; neighbours 3 O at 1.37–1.41 Å
O ×4 at 0.1266 0.8594 0.9999; neighbours 5 Mg at 1.97–2.29 Å, 1 Na at 2.24 Å
O ×4 at 0.8691 0.6299 0.0075; neighbours 5 Mg at 1.94–2.10 Å
O ×4 at 0.3645 0.6315 0.9983; neighbours 5 Mg at 1.98–2.10 Å, 1 Na at 2.29 Å
O ×4 at 0.1114 0.4027 0.9917; neighbours 1 C at 1.41 Å, 5 Mg at 2.11–2.55 Å
O ×4 at 0.9991 0.7439 0.4989; neighbours 6 Mg at 2.08–2.17 Å
O ×2 at 0.7514 0.5000 0.5032; neighbours 6 Mg at 2.09–2.16 Å
O ×2 at 0.2475 0.5000 0.4958; neighbours 6 Mg at 2.10–2.14 Å
O ×2 at 0.4982 0.5000 0.4991; neighbours 4 Mg at 2.07–2.09 Å, 2 Na at 2.09 Å
O ×4 at 0.2454 0.2552 0.4982; neighbours 6 Mg at 2.00–2.18 Å
O ×2 at 0.0131 0.5000 0.6099; neighbours 1 C at 1.37 Å, 4 Mg at 2.11–2.30 Å
Volume 300.5 Å³ per formula unit, formation energy -88.77 eV per formula unit

Pu2HgSn
Space group Fm-3m (No. 225), 16 atoms in the conventional cell
Cell: a = 7.483 Å
Pu ×8 at 0.2500 0.2500 0.2500; neighbours 4 Hg at 3.24 Å, 4 Sn at 3.24 Å, 6 Pu at 3.74 Å
Sn ×4 at 0.5000 0.5000 0.0000; neighbours 8 Pu at 3.24 Å
Hg ×4 at 0.5000 0.0000 0.0000; neighbours 8 Pu at 3.24 Å
Volume 104.7 Å³ per formula unit, formation energy -2.03 eV per formula unit
Same arrangement of atoms: Y2RuNi, LiEr2Tc, Tb2IrAu, Er2ZnAl

K2LiSmCl6
Space group Fm-3m (No. 225), 40 atoms in the conventional cell
Cell: a = 10.274 Å
K ×8 at 0.2500 0.2500 0.7500; neighbours 12 Cl at 3.63 Å
Li ×4 at 0.0000 0.0000 0.5000; neighbours 6 Cl at 2.49 Å
Sm ×4 at 0.5000 0.0000 0.5000; neighbours 6 Cl at 2.65 Å
Cl ×24 at 0.7577 0.0000 0.5000; neighbours 1 Li at 2.49 Å, 1 Sm at 2.65 Å, 4 K at 3.63 Å
Volume 271.1 Å³ per formula unit, formation energy -23.65 eV per formula unit
Same arrangement of atoms: Rb2AgCeCl6, Rb2TlBiBr6, Sr2AlSbO6, K2InAsCl6

Y2O3
Space group P-4m2 (No. 115), 5 atoms in the conventional cell
Cell: a = 3.754 Å, c = 5.494 Å
Y ×2 at 0.0000 0.5000 0.2892; neighbours 6 O at 2.21–2.46 Å
O ×1 at 0.5000 0.5000 0.5000; neighbours 4 Y at 2.21 Å
O ×1 at 0.0000 0.0000 0.5000; neighbours 4 Y at 2.21 Å
O ×1 at 0.5000 0.5000 0.0000; neighbours 4 Y at 2.46 Å
Volume 77.4 Å³ per formula unit, formation energy -18.46 eV per formula unit